## XSi4O10 in P4/ncc (No. 130): X = V, Fe, Co and Ni (computed, machine-learned potential, ±0.03 eV per atom)

compound,a (Å),c (Å),X–O distance (Å),energy of formation (eV per formula unit)
VSi4O10,7.334,15.037,1.80,-42.64
FeSi4O10,7.225,15.007,1.78,-39.38
CoSi4O10,7.185,15.093,1.76,-38.07
NiSi4O10,7.181,15.013,1.76,-36.87

---

## L3As4 in P-43m (No. 215): L = C, Ge and Sn (±5 kJ/mol per atom)

C3As4: a 4.544 Å; L–As distance 2.03 Å; formation energy 541 kJ/mol. Ge3As4: a 5.410 Å; L–As distance 2.46 Å; formation energy -4 kJ/mol. Sn3As4: a 5.739 Å; L–As distance 2.63 Å; formation energy -48 kJ/mol.